Crystal structures of Mg14ZrV (computed, ±2 kcal/mol)

1) Amm2, 351.2 Å³ per formula unit, relative energy 0.0 kcal/mol
   Mg: 8 to 12 Mg at 3.06–3.26 Å, 0 to 2 V at 2.99–3.23 Å, 0 to 2 Zr at 3.08–3.20 Å
   Zr: 10 Mg at 3.08–3.20 Å, 2 V at 3.12 Å
   V: 10 Mg at 2.99–3.23 Å, 2 Zr at 3.12 Å

2) P-6m2, 351.0 Å³ per formula unit, relative energy 5.8 kcal/mol
   Mg: 10 to 12 Mg at 3.08–3.28 Å, 0 to 2 Zr at 3.11–3.18 Å, 0 to 2 V at 3.04–3.18 Å
   Zr: 12 Mg at 3.11–3.18 Å
   V: 12 Mg at 3.04–3.18 Å


Crystal structures of Mg14ZrW (±7 meV/atom)

A) P-6m2, 341.9 Å³ per formula unit, energy above the lowest 39 meV/atom; a = 6.299 Å, c = 9.952 Å
   Mg: 10 to 12 Mg at 3.01–3.29 Å, 0 to 2 Zr at 3.11–3.15 Å, 0 to 2 W at 2.96–3.15 Å
   Zr: 12 Mg at 3.11–3.15 Å
   W: 12 Mg at 2.96–3.15 Å
B) Amm2, 343.5 Å³ per formula unit, energy above the lowest 0 meV/atom; a = 10.134 Å, b = 6.081 Å, c = 11.148 Å
   Mg: 8 to 12 Mg at 2.98–3.30 Å, 0 to 2 W at 2.92–3.21 Å, 0 to 2 Zr at 3.06–3.19 Å
   Zr: 2 W at 3.04 Å, 10 Mg at 3.06–3.19 Å
   W: 10 Mg at 2.92–3.21 Å, 2 Zr at 3.04 Å


Crystal structures of Mg14ZrZn

a) P-6m2, 350.7 Å³ per formula unit, energy above the lowest 4 meV/atom
   Mg: 10 to 12 Mg at 3.07–3.28 Å, 0 to 2 Zn at 3.04–3.18 Å, 0 to 2 Zr at 3.10–3.18 Å
   Zr: 12 Mg at 3.10–3.18 Å
   Zn: 12 Mg at 3.04–3.18 Å
b) Amm2, 349.9 Å³ per formula unit, energy above the lowest 0 meV/atom
   Mg: 8 to 12 Mg at 3.04–3.26 Å, 0 to 1 Zn at 3.00–3.05 Å, 0 to 2 Zr at 3.06–3.21 Å
   Zr: 10 Mg at 3.06–3.21 Å, 2 Zn at 3.13 Å
   Zn: 8 Mg at 3.00–3.05 Å, 2 Zr at 3.13 Å